Crystal structure (computed, from a machine-learned potential, ±3 kJ/mol per atom)

Na10In7TaSi6S6O48
Space group P1 (No. 1), 234 atoms in the conventional cell
Cell: a = 8.930 Å, b = 15.431 Å, c = 22.320 Å, α = 89.74 °, β = 89.78 °, γ = 89.90 °
Na: neighbours 4 to 8 O at 2.21–3.01 Å
Ta: neighbours 6 O at 1.84–2.20 Å
In: neighbours 6 O at 1.95–2.52 Å
Si: neighbours 4 O at 1.58–1.71 Å
S: neighbours 4 O at 1.44–1.51 Å
O: neighbours 0 to 1 Si at 1.58–1.71 Å, 0 to 1 In at 1.95–2.52 Å, 0 to 3 Na at 2.21–3.01 Å, 0 to 1 S at 1.44–1.51 Å, 0 to 1 Ta at 1.84–2.20 Å
Volume 1025.2 Å³ per formula unit, formation energy -16738 kJ/mol

Crystal structures (±0.05 eV/atom)

BaRhO3
Space group P6_3/mmc (No. 194), 20 atoms in the conventional cell
Cell: a = 5.711 Å, c = 9.560 Å
Ba ×2 at 0.3333 0.6667 0.2500; neighbours 12 O at 2.86–2.90 Å
Ba ×2 at 0.0000 0.0000 0.0000; neighbours 12 O at 2.86–2.99 Å
Rh ×4 at 0.6667 0.3333 0.3859; neighbours 6 O at 1.98 Å, 1 Rh at 2.60 Å
O ×6 at 0.3621 0.1811 0.2500; neighbours 2 Rh at 1.99 Å, 4 Ba at 2.86–2.99 Å
O ×6 at 0.0000 0.5000 0.0000; neighbours 2 Rh at 1.98 Å, 4 Ba at 2.86–2.90 Å
Volume 67.5 Å³ per formula unit, formation energy -1.806 eV/atom
Same arrangement of atoms: CaMnO3, SrMnO3, BaRuO3

---

KNOF2
Space group Pnma (No. 62), 20 atoms in the conventional cell
Cell: a = 6.428 Å, b = 6.370 Å, c = 7.376 Å
K ×4 at 0.8989 0.2500 0.1169; neighbours 6 F at 2.62–2.67 Å, 2 O at 3.33–3.36 Å
N ×4 at 0.0288 0.7500 0.2855; neighbours 1 O at 1.08 Å
O ×4 at 0.5716 0.7500 0.0723; neighbours 1 N at 1.08 Å, 2 K at 3.33–3.36 Å
F ×8 at 0.7028 0.9838 0.3304; neighbours 3 K at 2.62–2.67 Å
Volume 75.5 Å³ per formula unit, formation energy -1.402 eV/atom

---

MgH18P2O18
Space group P-1 (No. 2), 39 atoms in the conventional cell
Cell: a = 7.167 Å, b = 7.426 Å, c = 7.916 Å, α = 90.97 °, β = 108.78 °, γ = 101.29 °
Mg ×1 at 0.5000 0.0000 0.5000; neighbours 6 O at 2.04–2.06 Å
P ×2 at 0.5441 0.6852 0.7966; neighbours 4 O at 1.48–1.61 Å
H ×2 at 0.5477 0.6837 0.3379; neighbours 1 O at 0.98 Å
H ×2 at 0.8593 0.5154 0.3169; neighbours 1 O at 0.98 Å
H ×2 at 0.5041 0.1747 0.8003; neighbours 1 O at 0.96 Å
H ×2 at 0.8541 0.2426 0.5888; neighbours 1 O at 0.98 Å
H ×2 at 0.0375 0.4349 0.3012; neighbours 1 O at 0.97 Å
H ×2 at 0.8391 0.1174 0.4252; neighbours 1 O at 0.98 Å
H ×2 at 0.9187 0.9226 0.6702; neighbours 1 O at 0.97 Å
H ×2 at 0.9613 0.1566 0.1615; neighbours 1 O at 0.97 Å
H ×2 at 0.0602 0.3412 0.8881; neighbours 1 O at 0.99 Å
O ×2 at 0.9891 0.5483 0.2967; neighbours 2 H at 0.97 Å
O ×2 at 0.4881 0.1959 0.6771; neighbours 2 H at 0.96 Å, 1 Mg at 2.04 Å
O ×2 at 0.8997 0.7324 0.0079; neighbours 1 H at 0.99 Å, 1 O at 1.46 Å
O ×2 at 0.7943 0.1185 0.5296; neighbours 2 H at 0.98 Å, 1 Mg at 2.06 Å
O ×2 at 0.4750 0.7670 0.9444; neighbours 1 P at 1.57 Å
O ×2 at 0.7338 0.5930 0.8895; neighbours 1 O at 1.46 Å, 1 P at 1.61 Å
O ×2 at 0.9834 0.1541 0.2884; neighbours 2 H at 0.97 Å
O ×2 at 0.6099 0.8586 0.7184; neighbours 1 P at 1.50 Å, 1 Mg at 2.05 Å
O ×2 at 0.3910 0.5289 0.6820; neighbours 1 P at 1.48 Å
Volume 389.7 Å³ per formula unit, formation energy -1.269 eV/atom

---

K2AgPrF6
Space group Fm-3m (No. 225), 40 atoms in the conventional cell
Cell: a = 9.240 Å
K ×8 at 0.2500 0.7500 0.7500; neighbours 12 F at 3.27 Å
Pr ×4 at 0.5000 0.0000 0.5000; neighbours 6 F at 2.24 Å
Ag ×4 at 0.0000 0.5000 0.0000; neighbours 6 F at 2.38 Å
F ×24 at 0.7571 0.0000 0.0000; neighbours 1 Pr at 2.24 Å, 1 Ag at 2.38 Å, 4 K at 3.27 Å
Volume 197.2 Å³ per formula unit, formation energy -3.011 eV/atom
Same arrangement of atoms: Ba2LuRuO6, Rb2GaAuI6, Ba2NdVO6, Cs2AgInBr6